Cs2TlScT6 (Fm-3m), T = F, Cl and I (calculated, machine-learned potential, ±0.03 eV per atom)

| compound | a (Å) | volume per formula unit (Å³) | T–Sc distance (Å) | formation energy from the elements (eV per formula unit) |
| --- | --- | --- | --- | --- |
| Cs2TlScF6 | 9.312 | 201.8 | 2.01 | -33.17 |
| Cs2TlScCl6 | 10.937 | 327.1 | 2.47 | -21.80 |
| Cs2TlScI6 | 12.219 | 456.1 | 2.85 | -14.10 |